Lowest-energy products of mixtures of solids, 0 K (calculated, from a machine-learned potential)

EuN + TbN: no products of lower energy found
6 PdO + 6 As2O3 → 9 AsO2 + Pd5As + PdAs2O6   -28 ± 15 kcal/mol

Polymorphs of LaEu2NbO6 (±6 kJ/mol)

A) Fm-3m, 156.8 Å³ per formula unit, energy above the lowest 104.2 kJ/mol; a = 8.560 Å
   La (0.500, 0.000, 0.500): 6 O at 2.31 Å
   Eu (0.750, 0.250, 0.750): 12 O at 3.03 Å
   Nb (0.500, 0.000, 0.000): 6 O at 1.97 Å
   O (0.270, 0.000, 0.000): 1 Nb at 1.97 Å, 1 La at 2.31 Å, 4 Eu at 3.03 Å
B) Pn-3, 151.1 Å³ per formula unit, energy above the lowest 0.0 kJ/mol; a = 8.455 Å; origin choice 2
   La (0.500, 0.500, 0.500): 6 O at 2.36 Å
   Eu (0.250, 0.250, 0.250): 12 O at 2.98 Å
   Eu (0.750, 0.750, 0.250): 8 O at 2.48–3.10 Å
   Nb (0.000, 0.000, 0.000): 6 O at 1.99 Å
   O (0.962, 0.048, 0.227): 1 Nb at 1.99 Å, 1 La at 2.36 Å, 3 Eu at 2.48–3.10 Å

Polymorphs of Ba2EuNbO6

a) Fm-3m, 153.1 Å³ per formula unit, relative energy 7.3 kJ/mol; a = 8.492 Å
   Ba (0.250, 0.750, 0.250): 12 O at 3.01 Å
   Eu (0.000, 0.000, 0.000): 6 O at 2.26 Å
   Nb (0.500, 0.000, 0.000): 6 O at 1.99 Å
   O (0.000, 0.000, 0.266): 1 Nb at 1.99 Å, 1 Eu at 2.26 Å, 4 Ba at 3.01 Å
b) I4/m, 152.0 Å³ per formula unit, relative energy 0.0 kJ/mol; a = 5.964 Å, c = 8.544 Å
   Ba (0.000, 0.500, 0.250): 12 O at 2.79–3.24 Å
   Eu (0.500, 0.500, 0.500): 6 O at 2.28 Å
   Nb (0.000, 0.000, 0.500): 6 O at 1.99 Å
   O (0.694, 0.228, 0.000): 1 Nb at 1.99 Å, 1 Eu at 2.28 Å, 4 Ba at 2.79–3.24 Å
   O (0.500, 0.500, 0.233): 1 Nb at 1.99 Å, 1 Eu at 2.28 Å, 4 Ba at 2.99 Å
c) Pn-3, 152.7 Å³ per formula unit, relative energy 5.3 kJ/mol; a = 8.485 Å; origin choice 2
   Ba (0.250, 0.250, 0.250): 12 O at 3.00 Å
   Ba (0.750, 0.750, 0.250): 12 O at 2.82–3.19 Å
   Eu (0.500, 0.500, 0.500): 6 O at 2.27 Å
   Nb (0.000, 0.000, 0.000): 6 O at 1.99 Å
   O (0.985, 0.016, 0.233): 1 Nb at 1.99 Å, 1 Eu at 2.27 Å, 4 Ba at 2.82–3.19 Å